# Crystal structure (calculated, from a machine-learned potential, ±0.05 eV/atom)

CH
Space group P-3m1 (No. 164), 4 atoms in the conventional cell
Cell: a = 2.522 Å, c = 4.617 Å
H ×2 at 0.3333 0.6667 0.2888; neighbours 1 C at 1.10 Å
C ×2 at 0.3333 0.6667 0.0500; neighbours 1 H at 1.10 Å, 3 C at 1.53 Å
Volume 12.7 Å³ per formula unit, formation energy -0.136 eV/atom